Relaxed crystal structures (computed, from a machine-learned potential, ±0.07 eV per atom)

### Tb3Er
Space group Pm-3m (No. 221), 4 atoms in the conventional cell
Cell: a = 4.970 Å
Tb ×3; neighbours 8 Tb at 3.51 Å, 4 Er at 3.51 Å
Er ×1; neighbours 12 Tb at 3.51 Å
Volume 122.8 Å³ per formula unit, formation energy 0.10 eV per formula unit

---

### Tb3Er
Space group I4/mmm (No. 139), 8 atoms in the conventional cell
Cell: a = 4.971 Å, c = 9.948 Å
Tb ×4; neighbours 8 Tb at 3.51 Å, 4 Er at 3.52 Å
Tb ×2; neighbours 4 Er at 3.51 Å, 8 Tb at 3.52 Å
Er ×2; neighbours 12 Tb at 3.51 Å
Volume 122.9 Å³ per formula unit, formation energy 0.10 eV per formula unit

---

### TbErTe2
Space group P4/mmm (No. 123), 4 atoms in the conventional cell
Cell: a = 4.296 Å, c = 6.075 Å
Tb ×1; neighbours 6 Te at 3.04 Å, 8 Er at 4.30 Å, 4 Tb at 4.30 Å
Er ×1; neighbours 6 Te at 3.04 Å, 8 Tb at 4.30 Å, 4 Er at 4.30 Å
Te ×1; neighbours 2 Er at 3.04 Å, 4 Tb at 3.04 Å
Te ×1; neighbours 2 Tb at 3.04 Å, 4 Er at 3.04 Å
Volume 112.1 Å³ per formula unit, formation energy -6.12 eV per formula unit

---

### ErThTc2
Space group Fm-3m (No. 225), 16 atoms in the conventional cell
Cell: a = 6.888 Å
Er ×4; neighbours 8 Tc at 2.98 Å, 6 Th at 3.44 Å
Th ×4; neighbours 8 Tc at 2.98 Å, 6 Er at 3.44 Å, 12 Th at 4.87 Å
Tc ×8; neighbours 4 Th at 2.98 Å, 4 Er at 2.98 Å, 6 Tc at 3.44 Å
Volume 81.7 Å³ per formula unit, formation energy -0.10 eV per formula unit

---

### ErWTc2
Space group Fm-3m (No. 225), 16 atoms in the conventional cell
Cell: a = 6.419 Å
Er ×4; neighbours 8 Tc at 2.78 Å, 6 W at 3.21 Å, 12 Er at 4.54 Å
Tc ×8; neighbours 4 W at 2.78 Å, 4 Er at 2.78 Å, 6 Tc at 3.21 Å
W ×4; neighbours 8 Tc at 2.78 Å, 6 Er at 3.21 Å
Volume 66.1 Å³ per formula unit, formation energy -0.06 eV per formula unit

---

### Er2TcZn
Space group Fm-3m (No. 225), 16 atoms in the conventional cell
Cell: a = 6.859 Å
Er ×8; neighbours 4 Zn at 2.97 Å, 4 Tc at 2.97 Å, 6 Er at 3.43 Å
Zn ×4; neighbours 8 Er at 2.97 Å
Tc ×4; neighbours 8 Er at 2.97 Å
Volume 80.7 Å³ per formula unit, formation energy -0.72 eV per formula unit

---

### ErTe3
Space group Cmcm (No. 63), 16 atoms in the conventional cell
Cell: a = 4.281 Å, b = 25.078 Å, c = 4.284 Å
Er ×4 at 0.0000 0.3306 0.2500; neighbours 9 Te at 3.13–3.25 Å, 4 Er at 4.28 Å
Te ×4 at 0.0000 0.5720 0.2500; neighbours 4 Te at 3.03 Å, 2 Er at 3.25 Å
Te ×4 at 0.5000 0.7058 0.2500; neighbours 5 Er at 3.13–3.16 Å
Te ×4 at 0.5000 0.4279 0.2500; neighbours 4 Te at 3.03 Å, 2 Er at 3.25 Å
Volume 115.0 Å³ per formula unit, formation energy -4.28 eV per formula unit

### Er2Te3
Space group Fddd (No. 70), 80 atoms in the conventional cell, origin choice 2
Cell: a = 8.596 Å, b = 12.109 Å, c = 25.713 Å
Er ×16 at 0.6250 0.6250 0.3760; neighbours 6 Te at 3.02–3.03 Å, 7 Er at 4.27–4.31 Å
Er ×16 at 0.6250 0.1250 0.5417; neighbours 6 Te at 3.03 Å, 8 Er at 4.27–4.31 Å
Te ×32 at 0.3734 0.1257 0.2921; neighbours 4 Er at 3.02–3.04 Å
Te ×16 at 0.6238 0.3750 0.3750; neighbours 4 Er at 3.03 Å
Volume 167.3 Å³ per formula unit, formation energy -8.26 eV per formula unit

### ErTe2
Space group P4/nmm (No. 129), 6 atoms in the conventional cell, origin choice 2
Cell: a = 4.367 Å, c = 8.700 Å
Er ×2 at 0.7500 0.7500 0.7283; neighbours 9 Te at 3.11–3.22 Å, 4 Er at 4.37 Å
Te ×2 at 0.7500 0.7500 0.3706; neighbours 5 Er at 3.11–3.21 Å
Te ×2 at 0.7500 0.2500 0.0000; neighbours 4 Te at 3.09 Å, 4 Er at 3.22 Å
Volume 82.9 Å³ per formula unit, formation energy -4.05 eV per formula unit
Same arrangement of atoms: TmTe2, CeTe2, GdTe2, LuTe2

### ErTe
Space group Fm-3m (No. 225), 8 atoms in the conventional cell
Cell: a = 6.046 Å
Er ×4 at 0.0000 0.5000 0.0000; neighbours 6 Te at 3.02 Å, 12 Er at 4.28 Å
Te ×4 at 0.0000 0.0000 0.0000; neighbours 6 Er at 3.02 Å
Volume 55.3 Å³ per formula unit, formation energy -3.01 eV per formula unit
Same arrangement of atoms: ZrP, YbZn, CeP, TcB

### ErTlTe2
Space group R-3m (No. 166), 12 atoms in the conventional cell
Cell: a = 4.360 Å, c = 24.133 Å
Er ×3 at 0.0000 0.0000 0.0000; neighbours 6 Te at 3.05 Å, 6 Er at 4.36 Å
Tl ×3 at 0.6667 0.3333 0.8333; neighbours 6 Te at 3.42 Å
Te ×6 at 0.0000 0.0000 0.7377; neighbours 3 Er at 3.05 Å, 3 Tl at 3.42 Å
Volume 132.5 Å³ per formula unit, formation energy -4.76 eV per formula unit

### ErUTe4
Space group Imm2 (No. 44), 12 atoms in the conventional cell
Cell: a = 4.156 Å, b = 6.062 Å, c = 14.020 Å
Er ×2 at 0.0000 0.5000 0.1393; neighbours 8 Te at 3.01–3.23 Å, 1 U at 3.87 Å, 2 Er at 4.16 Å
U ×2 at 0.5000 0.0000 0.3630; neighbours 8 Te at 3.06–3.21 Å, 1 Er at 3.87 Å, 2 U at 4.16 Å
Te ×2 at 0.5000 0.5000 0.2943; neighbours 2 Er at 3.01 Å, 2 U at 3.18 Å
Te ×2 at 0.0000 0.0000 0.2030; neighbours 2 U at 3.06 Å, 2 Er at 3.16 Å
Te ×4 at 0.5000 0.7494 0.0002; neighbours 2 Te at 3.02 Å, 2 U at 3.21 Å, 2 Er at 3.23 Å
Volume 176.6 Å³ per formula unit, formation energy -7.47 eV per formula unit

### ErTh
Space group R-3m (No. 166), 6 atoms in the conventional cell
Cell: a = 3.529 Å, c = 17.181 Å
Er ×3 at 0.6667 0.3333 0.3333; neighbours 6 Th at 3.51 Å, 6 Er at 3.53 Å
Th ×3 at 0.3333 0.6667 0.1667; neighbours 6 Er at 3.51 Å, 6 Th at 3.53 Å
Volume 61.8 Å³ per formula unit, formation energy -0.02 eV per formula unit
Same arrangement of atoms: FeRh, HoTh, CoRh, CoNi

### ErTl
Space group Pm-3m (No. 221), 2 atoms in the conventional cell
Cell: a = 3.725 Å
Er ×1 at 0.5000 0.5000 0.5000; neighbours 8 Tl at 3.23 Å, 6 Er at 3.72 Å
Tl ×1 at 0.0000 0.0000 0.0000; neighbours 8 Er at 3.23 Å
Volume 51.7 Å³ per formula unit, formation energy -0.98 eV per formula unit
Same arrangement of atoms: MgSc, BaZn, TbTl, RbAl